Relaxed crystal structure (computed, machine-learned potential, ±0.03 eV per atom)

### AlZrO3
Space group Pm-3m (No. 221), 5 atoms in the conventional cell
Cell: a = 3.621 Å
Zr ×1; neighbours 12 O at 2.56 Å
Al ×1; neighbours 6 O at 1.81 Å
O ×3; neighbours 2 Al at 1.81 Å, 4 Zr at 2.56 Å
Volume 47.5 Å³ per formula unit, formation energy -14.51 eV per formula unit